## Crystal structures (computed, from a machine-learned potential, ±0.05 eV/atom)

### Pr2Mn3Sb4S12
Space group C2/m (No. 12), 42 atoms in the conventional cell
Cell: a = 19.916 Å, b = 3.861 Å, c = 14.830 Å, β = 126.68 °
Pr ×4 at 0.2423 0.0000 0.1373; neighbours 8 S at 2.86–2.98 Å
Mn ×4 at 0.1981 0.0000 0.3820; neighbours 6 S at 2.47–2.79 Å
Mn ×2 at 0.5000 0.5000 0.0000; neighbours 6 S at 2.43–2.67 Å
Sb ×4 at 0.6070 0.5000 0.5499; neighbours 5 S at 2.47–2.90 Å
Sb ×4 at 0.4605 0.0000 0.1829; neighbours 5 S at 2.51–2.85 Å
S ×4 at 0.5561 0.5000 0.1971; neighbours 2 Mn at 2.43–2.50 Å, 2 Sb at 2.63 Å
S ×4 at 0.1018 0.5000 0.0224; neighbours 1 Sb at 2.51 Å, 2 Mn at 2.67 Å, 2 Pr at 2.96 Å
S ×4 at 0.3314 0.5000 0.1037; neighbours 2 Sb at 2.85 Å, 3 Pr at 2.86–2.94 Å
S ×4 at 0.4111 0.0000 0.3498; neighbours 2 Sb at 2.59 Å, 1 Pr at 2.93 Å
S ×4 at 0.7573 0.5000 0.7090; neighbours 1 Sb at 2.47 Å, 2 Mn at 2.79 Å, 2 Pr at 2.98 Å
S ×4 at 0.3458 0.0000 0.5490; neighbours 3 Mn at 2.47–2.57 Å, 2 Sb at 2.90 Å
Volume 457.3 Å³ per formula unit, formation energy -1.056 eV/atom

### Li4Mn3V2Sb3O16
Space group P1 (No. 1), 28 atoms in the conventional cell
Cell: a = 6.023 Å, b = 6.126 Å, c = 9.579 Å, α = 87.51 °, β = 89.85 °, γ = 60.99 °
Li ×1 at 0.3460 0.3224 0.1145; neighbours 4 O at 2.00–2.08 Å
Li ×1 at 0.0094 0.9654 0.0157; neighbours 4 O at 1.76–2.12 Å
Li ×1 at 0.9944 0.9956 0.4979; neighbours 4 O at 1.78–2.01 Å
Li ×1 at 0.6865 0.6378 0.5949; neighbours 4 O at 1.94–2.28 Å
Mn ×1 at 0.1735 0.6618 0.7845; neighbours 6 O at 2.11–2.18 Å
Mn ×1 at 0.8344 0.8271 0.2890; neighbours 6 O at 1.93–2.30 Å
Mn ×1 at 0.3343 0.8426 0.2910; neighbours 6 O at 2.09–2.28 Å
V ×1 at 0.3172 0.3567 0.5009; neighbours 6 O at 1.89–2.25 Å
V ×1 at 0.6556 0.7003 0.0264; neighbours 6 O at 1.87–2.50 Å
Sb ×1 at 0.6631 0.1683 0.7833; neighbours 6 O at 1.94–2.03 Å
Sb ×1 at 0.1682 0.1676 0.7873; neighbours 6 O at 1.93–2.04 Å
Sb ×1 at 0.8268 0.3439 0.2837; neighbours 6 O at 1.97–2.01 Å
O ×1 at 0.6529 0.1958 0.4031; neighbours 1 Li at 2.01 Å, 1 Sb at 2.01 Å, 1 V at 2.02 Å, 1 Mn at 2.30 Å
O ×1 at 0.4786 0.0393 0.6636; neighbours 2 Sb at 2.03 Å, 1 V at 2.25 Å, 1 Li at 2.28 Å
O ×1 at 0.3491 0.3063 0.8983; neighbours 2 Sb at 2.00 Å, 1 Li at 2.08 Å, 1 Mn at 2.15 Å
O ×1 at 0.9900 0.0206 0.6825; neighbours 1 Li at 1.78 Å, 2 Sb at 1.99 Å, 1 Mn at 2.11 Å
O ×1 at 0.9734 0.0184 0.1958; neighbours 1 Li at 1.76 Å, 2 Mn at 1.93–2.09 Å, 1 Sb at 1.97 Å
O ×1 at 0.1411 0.1840 0.4023; neighbours 1 Li at 1.96 Å, 1 Sb at 1.99 Å, 1 V at 2.08 Å, 1 Mn at 2.17 Å
O ×1 at 0.5012 0.4637 0.6583; neighbours 1 Sb at 1.94 Å, 1 Li at 1.96 Å, 1 Mn at 2.15 Å, 1 V at 2.18 Å
O ×1 at 0.0441 0.4575 0.6595; neighbours 1 Sb at 1.93 Å, 1 Li at 1.97 Å, 1 V at 2.12 Å, 1 Mn at 2.17 Å
O ×1 at 0.8436 0.3084 0.8951; neighbours 2 Sb at 2.01 Å, 1 Li at 2.12 Å, 1 V at 2.50 Å
O ×1 at 0.1372 0.6785 0.4118; neighbours 1 V at 1.89 Å, 1 Li at 1.93 Å, 2 Mn at 1.96–2.19 Å
O ×1 at 0.9723 0.5005 0.1527; neighbours 1 Sb at 1.99 Å, 1 Li at 2.01 Å, 1 V at 2.05 Å, 1 Mn at 2.24 Å
O ×1 at 0.5315 0.5147 0.1496; neighbours 1 V at 1.99 Å, 1 Sb at 2.00 Å, 1 Li at 2.02 Å, 1 Mn at 2.28 Å
O ×1 at 0.6884 0.6512 0.3926; neighbours 2 Mn at 1.93–2.09 Å, 1 Li at 1.94 Å, 1 Sb at 1.99 Å
O ×1 at 0.8207 0.8549 0.8981; neighbours 1 Li at 1.96 Å, 1 Sb at 1.96 Å, 1 V at 2.05 Å, 1 Mn at 2.18 Å
O ×1 at 0.5530 0.9531 0.1542; neighbours 1 V at 1.87 Å, 2 Mn at 1.95–2.17 Å, 1 Li at 2.00 Å
O ×1 at 0.3138 0.8634 0.9053; neighbours 1 Sb at 1.94 Å, 1 Li at 1.95 Å, 1 V at 2.12 Å, 1 Mn at 2.17 Å
Volume 308.7 Å³ per formula unit, formation energy -2.061 eV/atom

### Mn14Si23
Space group P1 (No. 1), 74 atoms in the conventional cell
Cell: a = 4.638 Å, b = 11.001 Å, c = 17.869 Å, α = 89.94 °, β = 89.85 °, γ = 83.90 °
Mn: neighbours 3 to 7 Mn at 2.18–3.72 Å, 7 to 10 Si at 2.23–3.22 Å
Si: neighbours 3 to 7 Mn at 2.23–3.22 Å, 1 to 5 Si at 2.31–2.66 Å
Volume 453.3 Å³ per formula unit, formation energy -0.106 eV/atom

### NaH9O5
Space group C2 (No. 5), 60 atoms in the conventional cell
Cell: a = 15.311 Å, b = 4.075 Å, c = 9.374 Å, β = 116.66 °
Na ×4 at 0.0451 0.4975 0.3590; neighbours 5 O at 2.33–2.40 Å
H ×4 at 0.2995 0.4995 0.1025; neighbours 1 O at 0.96 Å
H ×4 at 0.2392 0.6898 0.4715; neighbours 1 O at 0.98 Å
H ×4 at 0.2305 0.5038 0.3204; neighbours 1 O at 0.97 Å
H ×4 at 0.3525 0.1894 0.3000; neighbours 1 O at 0.99 Å
H ×4 at 0.3526 0.8093 0.2997; neighbours 1 O at 0.99 Å
H ×4 at 0.9587 0.0000 0.1162; neighbours 1 O at 0.98 Å
H ×4 at 0.0699 0.9978 0.1710; neighbours 1 O at 0.98 Å
H ×4 at 0.1933 0.1932 0.1102; neighbours 1 O at 0.99 Å
H ×4 at 0.1931 0.8070 0.1101; neighbours 1 O at 0.99 Å
O ×4 at 0.2760 0.4992 0.1823; neighbours 1 H at 0.96 Å
O ×4 at 0.2068 0.5035 0.4009; neighbours 2 H at 0.97 Å, 1 Na at 2.33 Å
O ×4 at 0.3922 0.9993 0.3591; neighbours 2 H at 0.99 Å, 2 Na at 2.34–2.37 Å
O ×4 at 0.0214 0.9992 0.2119; neighbours 2 H at 0.98 Å, 2 Na at 2.39 Å
O ×4 at 0.1491 0.0003 0.0714; neighbours 2 H at 0.99 Å
Volume 130.7 Å³ per formula unit, formation energy -1.220 eV/atom

## Polymorphs of PrNiSb (±1.9 kJ/mol)

1) P6_3/mmc, 66.8 Å³ per formula unit, energy above the lowest 0.0 kJ/mol
   Pr: 6 Ni at 3.23 Å, 6 Sb at 3.23 Å, 8 Pr at 4.06–4.36 Å
   Ni: 3 Sb at 2.52 Å, 6 Pr at 3.23 Å
   Sb: 3 Ni at 2.52 Å, 6 Pr at 3.23 Å

2) P-6m2, 67.3 Å³ per formula unit, energy above the lowest 5.4 kJ/mol
   Pr: 6 Sb at 3.25 Å, 6 Ni at 3.25 Å, 8 Pr at 4.13–4.34 Å
   Ni: 3 Sb at 2.50 Å, 6 Pr at 3.25 Å
   Sb: 3 Ni at 2.50 Å, 6 Pr at 3.25 Å